# Crystal structure (calculated, from a machine-learned potential, ±0.03 eV/atom)

### Li5Mn6B6O18
Space group P1 (No. 1), 70 atoms in the conventional cell
Cell: a = 6.199 Å, b = 8.472 Å, c = 14.092 Å, α = 89.91 °, β = 86.89 °, γ = 71.20 °
Li: neighbours 4 O at 1.88–2.07 Å
Mn: neighbours 5 to 6 O at 1.89–2.70 Å
B: neighbours 3 O at 1.36–1.41 Å
O: neighbours 1 B at 1.36–1.41 Å, 0 to 2 Li at 1.88–2.07 Å, 1 to 3 Mn at 1.89–2.70 Å
Volume 349.7 Å³ per formula unit, formation energy -2.443 eV/atom